Relaxed crystal structures (computed, machine-learned potential, ±0.7 kcal/mol per atom)

ZrO2
Space group Fm-3m (No. 225), 12 atoms in the conventional cell
Cell: a = 5.064 Å
Zr ×4 at 0.5000 0.0000 0.5000; neighbours 8 O at 2.19 Å
O ×8 at 0.2500 0.2500 0.7500; neighbours 4 Zr at 2.19 Å
Volume 32.5 Å³ per formula unit, formation energy -260 kcal/mol
Same arrangement of atoms: PuO2, YH2, CeH2, NpO2

ZrO2
Space group Pbcn (No. 60), 36 atoms in the conventional cell
Cell: a = 4.848 Å, b = 5.818 Å, c = 16.070 Å
Zr ×8 at 0.5022 0.3474 0.5842; neighbours 6 O at 2.09 Å
Zr ×4 at 0.5000 0.0167 0.7500; neighbours 6 O at 2.03–2.17 Å
O ×8 at 0.7059 0.6270 0.5296; neighbours 3 Zr at 2.09 Å
O ×8 at 0.7784 0.1963 0.1953; neighbours 3 Zr at 2.03–2.17 Å
O ×8 at 0.7141 0.0726 0.8616; neighbours 3 Zr at 2.10 Å
Volume 37.8 Å³ per formula unit, formation energy -258 kcal/mol